# Isostructural T2P3, T = K, Rb and Cs, Fmmm (No. 69) (computed, ±5 kJ/mol per atom)

- K2P3: a 8.503 Å, b 9.231 Å, c 14.117 Å, volume per formula unit 138.5 Å³, T–P distance 3.31 Å, formation energy from the elements -232 kJ/mol
- Rb2P3: a 8.871 Å, b 9.534 Å, c 14.509 Å, volume per formula unit 153.4 Å³, T–P distance 3.42 Å, formation energy from the elements -240 kJ/mol
- Cs2P3: a 9.308 Å, b 9.886 Å, c 14.899 Å, volume per formula unit 171.4 Å³, T–P distance 3.55 Å, formation energy from the elements -269 kJ/mol

* * *

# Isostructural T2PaF7, T = K, Rb and Cs, C2/c (No. 15) (±0.04 eV/atom)

| compound | a (Å) | b (Å) | c (Å) | β (°) | volume per formula unit (Å³) | energy of formation (eV/atom) |
| --- | --- | --- | --- | --- | --- | --- |
| K2PaF7 | 13.572 | 6.651 | 8.046 | 124.9 | 148.9 | −3.723 |
| Rb2PaF7 | 14.039 | 6.905 | 8.108 | 124.9 | 161.2 | −3.725 |
| Cs2PaF7 | 14.364 | 7.227 | 8.180 | 122.9 | 178.3 | −3.734 |

* * *

# Isostructural Q2PtCl6, Q = K, Rb and Cs, Fm-3m (No. 225) (±0.03 eV per atom)

compound	a (Å)	volume per formula unit (Å³)	Q–Cl distance (Å)	formation energy from the elements (eV per formula unit)
K2PtCl6	9.632	223.4	3.41	−12.82
Rb2PtCl6	9.780	233.9	3.46	−13.15
Cs2PtCl6	10.080	256.1	3.57	−13.52

* * *

# Isostructural Z2PtH6, Z = Na, K and Cs, Fm-3m (No. 225) (±1.2 kcal/mol per atom)

| compound | a (Å) | Z–H distance (Å) | energy of formation (kcal/mol) |
| --- | --- | --- | --- |
| Na2PtH6 | 7.226 | 2.56 | -74 |
| K2PtH6 | 8.031 | 2.86 | -83 |
| Cs2PtH6 | 8.817 | 3.17 | -83 |